Relaxed crystal structure (computed, ±3 kJ/mol per atom)

B8O
Space group C2/m (No. 12), 108 atoms in the conventional cell
Cell: a = 14.684 Å, b = 10.536 Å, c = 5.112 Å, β = 92.48 °
B ×4 at 0.3987 0.5000 0.1229
B ×4 at 0.4999 0.5000 0.6643
B ×8 at 0.7509 0.2540 0.1642
B ×8 at 0.6678 0.3373 0.3304
B ×8 at 0.4163 0.5834 0.8316
B ×8 at 0.2798 0.6178 0.3593
B ×8 at 0.1661 0.6675 0.3299
B ×8 at 0.1487 0.7488 0.6217
B ×8 at 0.9692 0.8679 0.1410
B ×8 at 0.2142 0.6074 0.6416
B ×8 at 0.0859 0.5835 0.1610
B ×8 at 0.9690 0.6310 0.1429
B ×4 at 0.0007 0.5000 0.3355
B ×4 at 0.1066 0.5000 0.8567
O ×4 at 0.3086 0.5000 0.2343
O ×8 at 0.9408 0.7499 0.2631
Volume 65.9 Å³ per formula unit, formation energy -503 kJ/mol